## Relaxed crystal structures (calculated, from a machine-learned potential, ±0.03 eV/atom)

### CsAuBr3
Space group Pm-3m (No. 221), 5 atoms in the conventional cell
Cell: a = 5.320 Å
Cs ×1 at 0.0000 0.0000 0.0000
Au ×1 at 0.5000 0.5000 0.5000
Br ×3 at 0.5000 0.5000 0.0000
Volume 150.5 Å³ per formula unit, formation energy -0.918 eV/atom

### Cs2GaAuBr6
Space group I4/mmm (No. 139), 20 atoms in the conventional cell
Cell: a = 7.850 Å, c = 10.552 Å
Cs ×4 at 0.0000 0.5000 0.7500
Ga ×2 at 0.5000 0.5000 0.5000
Au ×2 at 0.5000 0.5000 0.0000
Br ×4 at 0.5000 0.5000 0.2310
Br ×8 at 0.7800 0.2200 0.0000
Volume 325.2 Å³ per formula unit, formation energy -1.205 eV/atom

Cs2HgAuBr6
Space group I4/mmm (No. 139), 20 atoms in the conventional cell
Cell: a = 7.769 Å, c = 11.113 Å
Cs ×4 at 0.5000 0.0000 0.7500; neighbours 12 Br at 3.90–3.91 Å
Hg ×2 at 0.0000 0.0000 0.5000; neighbours 6 Br at 2.49–2.95 Å
Au ×2 at 0.5000 0.5000 0.5000; neighbours 6 Br at 2.54–3.07 Å
Br ×8 at 0.2314 0.7686 0.0000; neighbours 1 Au at 2.54 Å, 1 Hg at 2.95 Å, 4 Cs at 3.91 Å
Br ×4 at 0.5000 0.5000 0.7760; neighbours 1 Hg at 2.49 Å, 1 Au at 3.07 Å, 4 Cs at 3.90 Å
Volume 335.4 Å³ per formula unit, formation energy -1.043 eV/atom

Cs2InAuBr6
Space group Fm-3m (No. 225), 40 atoms in the conventional cell
Cell: a = 10.880 Å
Cs ×8 at 0.7500 0.2500 0.2500; neighbours 12 Br at 3.85 Å
In ×4 at 0.5000 0.5000 0.0000; neighbours 6 Br at 2.67 Å
Au ×4 at 0.0000 0.5000 0.0000; neighbours 6 Br at 2.77 Å
Br ×24 at 0.2450 0.0000 0.0000; neighbours 1 In at 2.67 Å, 1 Au at 2.77 Å, 4 Cs at 3.85 Å
Volume 321.9 Å³ per formula unit, formation energy -1.214 eV/atom